Gd2WO6 polymorphs (calculated, ±1.4 kcal/mol)

a) P2_12_12_1, 119.2 Å³ per formula unit, relative energy 1.8 kcal/mol
   Gd: 7 to 9 O at 2.26–3.23 Å
   W: 6 O at 1.84–2.01 Å
   O: 1 W at 1.84–2.01 Å, 2 to 3 Gd at 2.26–3.23 Å
b) C2/c, 116.5 Å³ per formula unit, relative energy 0.0 kcal/mol
   Gd: 8 O at 2.20–2.76 Å
   W: 6 O at 1.80–2.83 Å
   O: 0 to 2 W at 1.80–2.83 Å, 2 to 4 Gd at 2.20–2.76 Å

* * *

KZGdWO6 (F-43m), Z = Ca, Sr and Ba (±0.03 eV per atom)

| compound | a (Å) | volume per formula unit (Å³) | Z–O distance (Å) | formation energy from the elements (eV per formula unit) |
| --- | --- | --- | --- | --- |
| KCaGdWO6 | 8.276 | 141.7 | 2.93 | -28.19 |
| KSrGdWO6 | 8.306 | 143.3 | 2.94 | -29.07 |
| KBaGdWO6 | 8.362 | 146.2 | 2.96 | -29.55 |

* * *

Gd2W4O15 polymorphs (±3 kcal/mol)

1) P2_1/c, 285.1 Å³ per formula unit, energy above the lowest 2.7 kcal/mol
   Gd: 9 O at 2.24–3.27 Å
   W: 4 to 6 O at 1.72–2.46 Å
   O: 1 to 3 W at 1.72–2.46 Å, 0 to 2 Gd at 2.24–3.27 Å

2) P-1, 308.8 Å³ per formula unit, energy above the lowest 0.0 kcal/mol
   Gd: 8 O at 2.26–3.22 Å
   W: 4 to 6 O at 1.71–2.77 Å
   O: 1 to 2 W at 1.71–2.77 Å, 0 to 2 Gd at 2.26–3.22 Å

3) P2_1/c, 337.1 Å³ per formula unit, energy above the lowest 3.1 kcal/mol
   Gd: 7 O at 2.29–2.37 Å
   W: 4 to 5 O at 1.76–2.36 Å
   O: 1 to 2 W at 1.76–2.36 Å, 0 to 1 Gd at 2.29–2.37 Å

* * *

GdY3 polymorphs (±7 meV/atom)

1) Pm-3m, 129.8 Å³ per formula unit, energy above the lowest 2 meV/atom; a = 5.063 Å
   Gd (0.000, 0.000, 0.000): 12 Y at 3.58 Å
   Y (0.500, 0.000, 0.500): 8 Y at 3.58 Å, 4 Gd at 3.58 Å
2) I4/mmm, 129.7 Å³ per formula unit, energy above the lowest 0 meV/atom; a = 5.064 Å, c = 10.116 Å
   Gd (0.500, 0.500, 0.500): 12 Y at 3.58 Å
   Y (0.500, 0.000, 0.750): 8 Y at 3.58 Å, 4 Gd at 3.58 Å
   Y (0.500, 0.500, 0.000): 8 Y at 3.58 Å, 4 Gd at 3.58 Å

* * *

Gd3Y13O24 polymorphs (±30 kJ/mol)

1) P1, 597.0 Å³ per formula unit, energy above the lowest 0.2 kJ/mol; a = 9.175 Å, b = 9.191 Å, c = 9.191 Å, α = 109.5 °, β = 109.4 °, γ = 109.4 °
   Gd: 6 O at 2.26–2.36 Å
   Y: 6 O at 2.24–2.33 Å
   O: 2 to 4 Y at 2.24–2.33 Å, 0 to 2 Gd at 2.26–2.36 Å

2) C2, 597.0 Å³ per formula unit, energy above the lowest 0.0 kJ/mol; a = 14.992 Å, b = 10.611 Å, c = 10.605 Å, β = 134.9 °
   Gd: 6 O at 2.27–2.36 Å
   Y: 6 O at 2.24–2.33 Å
   O: 2 to 4 Y at 2.24–2.33 Å, 0 to 2 Gd at 2.27–2.36 Å

* * *

Crystal structures (±0.05 eV/atom)

### Gd3Y5O12
Space group P1 (No. 1), 40 atoms in the conventional cell
Cell: a = 9.210 Å, b = 9.218 Å, c = 9.219 Å, α = 109.49 °, β = 109.41 °, γ = 109.45 °
Gd ×1 at 0.4688 0.2503 0.7199; neighbours 6 O at 2.27–2.36 Å
Gd ×1 at 0.5327 0.7499 0.2826; neighbours 6 O at 2.27–2.36 Å
Gd ×1 at 0.0307 0.7489 0.7804; neighbours 6 O at 2.27–2.36 Å
Gd ×1 at 0.7511 0.2191 0.4677; neighbours 6 O at 2.26–2.35 Å
Gd ×1 at 0.2493 0.2819 0.0315; neighbours 6 O at 2.27–2.35 Å
Gd ×1 at 0.2806 0.0317 0.2500; neighbours 6 O at 2.27–2.36 Å
Y ×1 at 0.5008 0.9983 0.9986; neighbours 6 O at 2.27–2.29 Å
Y ×1 at 0.7175 0.9672 0.7509; neighbours 6 O at 2.25–2.33 Å
Y ×1 at 0.7491 0.7179 0.9679; neighbours 6 O at 2.24–2.34 Å
Y ×1 at 0.2498 0.7809 0.5323; neighbours 6 O at 2.24–2.34 Å
Y ×1 at 0.9665 0.2503 0.2165; neighbours 6 O at 2.25–2.32 Å
Y ×1 at 0.4985 0.5013 0.5014; neighbours 6 O at 2.27–2.29 Å
Y ×1 at 1.0000 0.9995 0.4984; neighbours 6 O at 2.27–2.29 Å
Y ×1 at 0.2173 0.4674 0.7489; neighbours 6 O at 2.24–2.32 Å
Y ×1 at 1.0000 0.5004 0.0013; neighbours 6 O at 2.28 Å
Y ×1 at 0.7839 0.5331 0.2503; neighbours 6 O at 2.25–2.33 Å
O ×1 at 0.7319 0.4603 0.9712; neighbours 3 Y at 2.26–2.34 Å, 1 Gd at 2.27 Å
O ×1 at 0.5104 0.0391 0.7717; neighbours 3 Y at 2.26–2.34 Å, 1 Gd at 2.27 Å
O ×1 at 0.2628 0.0306 0.9879; neighbours 3 Gd at 2.27–2.36 Å, 1 Y at 2.28 Å
O ×1 at 0.4582 0.7288 0.4918; neighbours 3 Y at 2.24–2.33 Å, 1 Gd at 2.30 Å
O ×1 at 0.2351 0.2276 0.7668; neighbours 2 Gd at 2.27–2.29 Å, 2 Y at 2.27–2.32 Å
O ×1 at 0.0430 0.5320 0.2711; neighbours 4 Y at 2.25–2.33 Å
O ×1 at 0.7673 0.7383 0.7283; neighbours 3 Y at 2.26–2.33 Å, 1 Gd at 2.27 Å
O ×1 at 0.9894 0.7610 0.5290; neighbours 3 Y at 2.26–2.33 Å, 1 Gd at 2.27 Å
O ×1 at 0.4690 0.5131 0.7414; neighbours 3 Y at 2.24–2.29 Å, 1 Gd at 2.36 Å
O ×1 at 0.7283 0.2699 0.2348; neighbours 3 Y at 2.25–2.32 Å, 1 Gd at 2.30 Å
O ×1 at 0.9652 0.2300 0.9583; neighbours 3 Y at 2.25–2.32 Å, 1 Gd at 2.30 Å
O ×1 at 0.2280 0.9867 0.4589; neighbours 2 Y at 2.26–2.28 Å, 2 Gd at 2.27–2.36 Å
O ×1 at 0.2724 0.7280 0.7593; neighbours 3 Y at 2.25–2.29 Å, 1 Gd at 2.36 Å
O ×1 at 0.7742 0.0109 0.5445; neighbours 2 Y at 2.26–2.28 Å, 2 Gd at 2.30–2.36 Å
O ×1 at 0.5340 0.4895 0.2638; neighbours 2 Y at 2.26–2.29 Å, 2 Gd at 2.31–2.35 Å
O ×1 at 0.0282 0.7687 0.0414; neighbours 2 Y at 2.26–2.28 Å, 2 Gd at 2.27–2.36 Å
O ×1 at 0.0125 0.2397 0.4675; neighbours 3 Y at 2.25–2.29 Å, 1 Gd at 2.35 Å
O ×1 at 0.2288 0.2632 0.2730; neighbours 2 Y at 2.25–2.29 Å, 2 Gd at 2.30–2.35 Å
O ×1 at 0.7636 0.7719 0.2298; neighbours 3 Y at 2.24–2.33 Å, 1 Gd at 2.29 Å
O ×1 at 0.9602 0.4682 0.7325; neighbours 2 Gd at 2.26–2.29 Å, 2 Y at 2.28–2.32 Å
O ×1 at 0.5421 0.2750 0.5116; neighbours 3 Gd at 2.27–2.36 Å, 1 Y at 2.28 Å
O ×1 at 0.7399 0.9683 0.0110; neighbours 4 Y at 2.24–2.33 Å
O ×1 at 0.2689 0.5421 0.0293; neighbours 2 Y at 2.27 Å, 2 Gd at 2.27–2.35 Å
O ×1 at 0.4899 0.9588 0.2267; neighbours 3 Gd at 2.27–2.35 Å, 1 Y at 2.28 Å
Volume 301.5 Å³ per formula unit, formation energy -3.916 eV/atom

---

### LiCaBO3
Space group Pbca (No. 61), 48 atoms in the conventional cell
Cell: a = 6.038 Å, b = 13.153 Å, c = 6.170 Å
Li ×8 at 0.0205 0.2471 0.2000; neighbours 5 O at 1.97–2.22 Å
Ca ×8 at 0.7487 0.9299 0.5132; neighbours 7 O at 2.35–2.50 Å
B ×8 at 0.2500 0.3522 0.4765; neighbours 3 O at 1.37 Å
O ×8 at 0.9014 0.4050 0.1479; neighbours 1 B at 1.38 Å, 1 Li at 2.22 Å, 3 Ca at 2.36–2.50 Å
O ×8 at 0.6197 0.0954 0.3768; neighbours 1 B at 1.38 Å, 1 Li at 2.14 Å, 3 Ca at 2.35–2.46 Å
O ×8 at 0.7708 0.7511 0.5458; neighbours 1 B at 1.37 Å, 3 Li at 1.97–2.01 Å, 1 Ca at 2.37 Å
Volume 61.2 Å³ per formula unit, formation energy -2.981 eV/atom

---

### SrInNbVO6
Space group F-43m (No. 216), 40 atoms in the conventional cell
Cell: a = 7.843 Å
Sr ×4 at 0.7500 0.2500 0.7500; neighbours 12 O at 2.77 Å
Nb ×4 at 0.0000 0.0000 0.0000; neighbours 6 O at 1.98 Å
V ×4 at 0.5000 0.5000 0.5000; neighbours 6 O at 1.94 Å
In ×4 at 0.2500 0.2500 0.7500; neighbours 12 O at 2.77 Å
O ×24 at 0.2529 0.5000 0.5000; neighbours 1 V at 1.94 Å, 1 Nb at 1.98 Å, 2 Sr at 2.77 Å, 2 In at 2.77 Å
Volume 120.6 Å³ per formula unit, formation energy -2.557 eV/atom

---

### Sc2CdHg
Space group Fm-3m (No. 225), 16 atoms in the conventional cell
Cell: a = 6.960 Å
Sc ×8 at 0.7500 0.2500 0.7500; neighbours 4 Hg at 3.01 Å, 4 Cd at 3.01 Å, 6 Sc at 3.48 Å
Cd ×4 at 0.5000 0.5000 0.5000; neighbours 8 Sc at 3.01 Å
Hg ×4 at 0.5000 0.5000 0.0000; neighbours 8 Sc at 3.01 Å
Volume 84.3 Å³ per formula unit, formation energy -0.442 eV/atom

---

### KMgBiO3
Space group R3m (No. 160), 18 atoms in the conventional cell
Cell: a = 6.237 Å, c = 11.437 Å
K ×3 at 0.0000 0.0000 0.8666; neighbours 9 O at 2.93–3.44 Å
Mg ×3 at 0.0000 0.0000 0.3094; neighbours 3 O at 1.88 Å
Bi ×3 at 0.0000 0.0000 0.5660; neighbours 3 O at 2.03 Å
O ×9 at 0.8402 0.1598 0.6597; neighbours 1 Mg at 1.88 Å, 1 Bi at 2.03 Å, 3 K at 2.93–3.44 Å
Volume 128.4 Å³ per formula unit, formation energy -1.684 eV/atom

---

### Tl4TiSe4
Space group P2_1/c (No. 14), 36 atoms in the conventional cell
Cell: a = 8.434 Å, b = 8.324 Å, c = 15.609 Å, β = 103.27 °
Ti ×4 at 0.2961 0.3889 0.6231; neighbours 4 Se at 2.38–2.40 Å
Tl ×4 at 0.8941 0.2095 0.3630; neighbours 6 Se at 3.05–3.64 Å
Tl ×4 at 0.3068 0.3905 0.3724; neighbours 5 Se at 3.09–3.66 Å
Tl ×4 at 0.0934 0.8233 0.3878; neighbours 5 Se at 2.99–3.60 Å
Tl ×4 at 0.4619 0.9988 0.3729; neighbours 5 Se at 3.05–3.76 Å
Se ×4 at 0.3260 0.6199 0.5359; neighbours 1 Ti at 2.40 Å, 5 Tl at 3.05–3.76 Å
Se ×4 at 0.2079 0.1582 0.5350; neighbours 1 Ti at 2.38 Å, 6 Tl at 3.06–3.64 Å
Se ×4 at 0.1033 0.4474 0.7088; neighbours 1 Ti at 2.38 Å, 6 Tl at 2.99–3.66 Å
Se ×4 at 0.5563 0.3278 0.7170; neighbours 1 Ti at 2.40 Å, 4 Tl at 3.05–3.23 Å
Volume 266.6 Å³ per formula unit, formation energy -0.650 eV/atom

* * *

Crystal structures (±0.05 eV per atom)

GdYCo4
Space group F-43m (No. 216), 24 atoms in the conventional cell
Cell: a = 7.216 Å
Gd ×4 at 0.2500 0.2500 0.7500
Y ×4 at 0.5000 0.5000 0.5000
Co ×16 at 0.8748 0.8748 0.1252
Volume 93.9 Å³ per formula unit, formation energy -1.04 eV per formula unit

BaV2As2O10
Space group Cc (No. 9), 120 atoms in the conventional cell
Cell: a = 25.787 Å, b = 4.647 Å, c = 18.138 Å, β = 134.57 °
Ba ×4 at 0.9989 0.1312 0.7483
Ba ×4 at 0.2551 0.1809 0.7492
V ×4 at 0.8241 0.7300 0.5232
V ×4 at 0.1739 0.7206 0.9751
V ×4 at 0.9513 0.4696 0.3740
V ×4 at 0.0516 0.4825 0.1275
As ×4 at 0.1919 0.2200 0.8640
As ×4 at 0.3066 0.7267 0.6382
As ×4 at 0.4218 0.4910 0.9785
As ×4 at 0.0788 0.9699 0.5215
O ×4 at 0.1471 0.3132 0.7421
O ×4 at 0.3516 0.8379 0.7591
O ×4 at 0.3432 0.5581 0.9447
O ×4 at 0.1537 0.0532 0.5472
O ×4 at 0.7235 0.9773 0.4376
O ×4 at 0.7750 0.4725 0.0631
O ×4 at 0.9616 0.6988 0.4897
O ×4 at 0.5406 0.2151 0.0118
O ×4 at 0.2617 0.0254 0.8996
O ×4 at 0.2385 0.5224 0.6048
O ×4 at 0.3932 0.3018 0.8761
O ×4 at 0.1127 0.7824 0.6267
O ×4 at 0.1403 0.0376 0.8720
O ×4 at 0.8579 0.0469 0.6289
O ×4 at 0.9834 0.8133 0.0900
O ×4 at 0.0155 0.8028 0.4083
O ×4 at 0.0445 0.6608 0.7004
O ×4 at 0.9569 0.6684 0.7989
O ×4 at 0.9018 0.4254 0.1039
O ×4 at 0.0976 0.4444 0.3952
Volume 193.6 Å³ per formula unit, formation energy -33.97 eV per formula unit

Mg14CdTiO16
Space group Pmmm (No. 47), 32 atoms in the conventional cell
Cell: a = 4.246 Å, b = 8.499 Å, c = 8.515 Å
Mg ×1 at 0.0000 0.0000 0.0000
Mg ×1 at 0.0000 0.0000 0.5000
Mg ×2 at 0.5000 0.5000 0.2492
Mg ×2 at 0.5000 0.0000 0.2496
Mg ×2 at 0.5000 0.7530 0.0000
Mg ×2 at 0.5000 0.7559 0.5000
Mg ×4 at 0.0000 0.7543 0.2482
Ti ×1 at 0.0000 0.5000 0.0000
Cd ×1 at 0.0000 0.5000 0.5000
O ×2 at 0.0000 0.7602 0.0000
O ×2 at 0.0000 0.7650 0.5000
O ×4 at 0.5000 0.7490 0.2503
O ×1 at 0.5000 0.5000 0.0000
O ×1 at 0.5000 0.5000 0.5000
O ×1 at 0.5000 0.0000 0.0000
O ×1 at 0.5000 0.0000 0.5000
O ×2 at 0.0000 0.5000 0.2424
O ×2 at 0.0000 0.0000 0.2489
Volume 307.3 Å³ per formula unit, formation energy -93.23 eV per formula unit

InGeCl3
Space group R3c (No. 161), 30 atoms in the conventional cell
Cell: a = 7.958 Å, c = 15.550 Å
In ×6 at 0.0000 0.0000 0.2580
Ge ×6 at 0.0000 0.0000 0.0064
Cl ×18 at 0.3008 0.8943 0.5880
Volume 142.1 Å³ per formula unit, formation energy -4.64 eV per formula unit